## Mixtures of solids and their lowest-energy products at 0 K (calculated, from a machine-learned potential)

ZrSe2 + Gd2Se3 ⟶ Gd2ZrSe5   -9 ± 20 kJ/mol
Li2Se + CdSe: no products of lower energy found
3 SnF2 + 2 Cr ⟶ 3 Sn + 2 CrF3   -249 ± 20 kJ/mol

* * *

ZrSe2 + Sm2Se3 -> Sm2ZrSe5   -5 ± 6 kcal/mol
EuN + Pm -> Eu + PmN   -19 ± 6 kcal/mol
Bi2Se3 + Pm2Se3: no products of lower energy found
DyF3 + RuF3: no products of lower energy found
4 Ag2Se + 5 Nd2Se3 -> 8 Ag + Nd10Se19   -12 ± 30 kcal/mol
CaI2 + Pb: no products of lower energy found
PdTe + Ni -> NiPdTe   -5 ± 3 kcal/mol
3 YF3 + 4 PbF2 -> Pb4Y3F17   -14 ± 4 kcal/mol
MoO2 + Th -> Mo + ThO2   -154 ± 1.8 kcal/mol
3 TiO2 + 4 Y -> 3 Ti + 2 Y2O3   -239 ± 6 kcal/mol

* * *

## Crystal structures of Zr2N2Se (±0.8 kcal/mol)

a) P6_3/mmc, 75.1 Å³ per formula unit, energy above the lowest 0.0 kcal/mol; a = 3.632 Å, c = 13.142 Å
   Zr (0.667, 0.333, 0.099): 4 N at 2.14–2.17 Å, 3 Se at 2.89 Å
   Se (0.000, 0.000, 0.750): 6 Zr at 2.89 Å
   N (0.667, 0.333, 0.934): 4 Zr at 2.14–2.17 Å
b) P-3m1, 75.2 Å³ per formula unit, energy above the lowest 1.9 kcal/mol; a = 3.628 Å, c = 6.598 Å
   Zr (0.667, 0.333, 0.197): 4 N at 2.14–2.17 Å, 3 Se at 2.89 Å
   Se (0.000, 0.000, 0.500): 6 Zr at 2.89 Å
   N (0.667, 0.333, 0.868): 4 Zr at 2.14–2.17 Å

* * *

## Reactions of solids, 0 K

ZrSe2 + Nd2Se3 ⟶ Nd2ZrSe5   -0.34 ± 0.2 eV
K2O + 8 GeO2 ⟶ K2Ge8O17   -2.84 ± 0.4 eV
In2O3 + 6 SeO2 ⟶ In2Se6O15   -1.55 ± 0.7 eV
KCl + 2 SrCl2 ⟶ KSr2Cl5   -0.09 ± 0.06 eV
Na2O + Ce2O3 ⟶ 2 NaCeO2   -0.72 ± 0.13 eV
3 BaO + 2 Er2O3 ⟶ Ba3Er4O9   -0.43 ± 0.3 eV
3 RbBr + BiBr3 ⟶ Rb3BiBr6   -0.47 ± 0.07 eV
3 PbO + SO3 ⟶ Pb3SO6   -2.68 ± 0.2 eV

* * *

## Mixtures of solids and their lowest-energy products at 0 K

ZrSe2 + CaSe: no products of lower energy found
Ge3N4 + Ca3N2 = 3 CaGeN2   -86 ± 9 kcal/mol

* * *

## Reactions of solids, 0 K

ZrSe2 + Ce2Se3 ⟶ Ce2ZrSe5   −39 ± 20 kJ/mol
P2O5 + As2O5 ⟶ 2 AsPO5   −107 ± 20 kJ/mol
2 AsF5 + CaF2 ⟶ CaAs2F12   −57 ± 10 kJ/mol
3 MnO2 + 2 CuO ⟶ Cu2Mn3O8   −13 ± 20 kJ/mol
PdF2 + CdF2 ⟶ CdPdF4   5 ± 4 kJ/mol
7 Li3N + P3N5 ⟶ 3 Li7PN4   −1417 ± 120 kJ/mol
2 P2O5 + CoO ⟶ CoP4O11   −219 ± 30 kJ/mol
BaS + Sb2S3 ⟶ BaSb2S4   −56 ± 15 kJ/mol
GeS2 + Rb2S ⟶ Rb2GeS3   −182 ± 13 kJ/mol
5 In2S3 + Tl2S ⟶ 2 TlIn5S8   −58 ± 60 kJ/mol

* * *

## Crystal structures of ZrSe (±7 meV/atom)

A) P1, 42.4 Å³ per formula unit, energy above the lowest 305 meV/atom
   Zr: 4 to 6 Se at 2.61–3.15 Å
   Se: 4 to 6 Zr at 2.61–3.15 Å
B) P-6m2, 39.1 Å³ per formula unit, energy above the lowest 0 meV/atom
   Zr: 6 Se at 2.73 Å
   Se: 6 Zr at 2.73 Å
C) P4/nmm, 39.7 Å³ per formula unit, energy above the lowest 176 meV/atom
   Zr: 6 Se at 2.72–3.12 Å
   Se: 6 Zr at 2.72–3.12 Å

* * *

## Mixtures of solids and their lowest-energy products at 0 K

ZrSe2 + Fe: no products of lower energy found

TaCl5 + MgCl2: no products of lower energy found

Sr3N2 + 2 Mg3N2 ⟶ 3 SrMg2N2
Formation energies (kcal/mol): Sr3N2 -68.3; Mg3N2 -104.6; SrMg2N2 -98.5.
ΔE = 3×(-98.5) − 1×(-68.3) − 2×(-104.6) ≈ -18 ± 12 kcal/mol

Tl2O3 + 6 Li ⟶ 2 Tl + 3 Li2O
Formation energies (kcal/mol): Tl2O3 -97.7; Li 0.0; Tl 0.0; Li2O -143.6.
ΔE = 2×(0.0) + 3×(-143.6) − 1×(-97.7) − 6×(0.0) ≈ -333 ± 5 kcal/mol

Tm2Te3 + Hg: no products of lower energy found

MoCl4 + 4 Rb ⟶ Mo + 4 RbCl
Formation energies (kcal/mol): MoCl4 -110.6; Rb 0.0; Mo 0.0; RbCl -104.2.
ΔE = 1×(0.0) + 4×(-104.2) − 1×(-110.6) − 4×(0.0) ≈ -306 ± 4 kcal/mol